## Crystal structure (computed, from a machine-learned potential, ±1.2 kcal/mol per atom)

### CrN2
Space group Pna2_1 (No. 33), 12 atoms in the conventional cell
Cell: a = 4.936 Å, b = 5.590 Å, c = 4.505 Å
Cr ×4 at 0.1894 0.6625 0.9929; neighbours 6 N at 1.62–2.40 Å
N ×4 at 0.4310 0.3738 0.2837; neighbours 3 Cr at 1.62–2.40 Å
N ×4 at 0.9194 0.6112 0.2234; neighbours 3 Cr at 1.71–2.03 Å
Volume 31.1 Å³ per formula unit, formation energy 24 kcal/mol